# Isostructural Rb3GaX6, X = F, Cl and Br, Fm-3m (No. 225) (computed, from a machine-learned potential, ±0.7 kcal/mol per atom)

compound  a (Å)   volume per formula unit (Å³)  X–Ga distance (Å)  formation energy (kcal/mol)
Rb3GaF6   8.942   178.7                         1.88               -704
Rb3GaCl6  10.681  304.7                         2.35               -437
Rb3GaBr6  11.266  357.5                         2.51               -353

* * *

# Isostructural Rb3H12B12G, G = Cl, Br and I, R-3m (No. 166) (±1.2 kcal/mol per atom)

Rb3H12B12Cl: a 9.930 Å; c 11.200 Å; volume per formula unit 318.8 Å³; G–Rb distance 3.42 Å; formation energy -340 kcal/mol. Rb3H12B12Br: a 10.019 Å; c 11.267 Å; volume per formula unit 326.5 Å³; G–Rb distance 3.45 Å; formation energy -330 kcal/mol. Rb3H12B12I: a 10.232 Å; c 11.386 Å; volume per formula unit 344.1 Å³; G–Rb distance 3.51 Å; formation energy -315 kcal/mol.